# Relaxed crystal structures (computed, ±0.03 eV/atom)

Mg6NbSiO8
Space group P1 (No. 1), 16 atoms in the conventional cell
Cell: a = 4.208 Å, b = 4.249 Å, c = 8.991 Å, α = 86.44 °, β = 86.08 °, γ = 86.83 °
Mg ×1; neighbours 6 O at 1.96–2.24 Å
Mg ×1; neighbours 6 O at 2.10–2.13 Å
Mg ×1; neighbours 6 O at 2.10–2.21 Å
Mg ×1; neighbours 5 O at 2.02–2.20 Å
Mg ×1; neighbours 5 O at 2.09–2.16 Å
Mg ×1; neighbours 6 O at 2.03–2.14 Å
Nb ×1; neighbours 6 O at 2.09–2.49 Å, 1 Si at 2.51 Å
Si ×1; neighbours 3 O at 1.68–1.97 Å, 1 Nb at 2.51 Å
O ×1; neighbours 5 Mg at 1.96–2.14 Å
O ×1; neighbours 1 Si at 1.97 Å, 5 Mg at 2.06–2.24 Å
O ×1; neighbours 5 Mg at 2.10–2.13 Å, 1 Nb at 2.41 Å
O ×1; neighbours 5 Mg at 2.10–2.14 Å, 1 Nb at 2.38 Å
O ×1; neighbours 1 Si at 1.68 Å, 2 Nb at 2.10–2.46 Å, 1 Mg at 2.11 Å
O ×1; neighbours 6 Mg at 2.02–2.21 Å
O ×1; neighbours 1 Si at 1.68 Å, 1 Mg at 2.03 Å, 2 Nb at 2.09–2.49 Å
O ×1; neighbours 6 Mg at 2.03–2.16 Å
Volume 159.8 Å³ per formula unit, formation energy -2.584 eV/atom

---

Mg6SnNbO8
Space group Pm (No. 6), 16 atoms in the conventional cell
Cell: a = 4.051 Å, b = 4.102 Å, c = 11.738 Å, β = 99.08 °
Mg ×1; neighbours 6 O at 2.01–2.20 Å
Mg ×1; neighbours 6 O at 2.03–2.45 Å
Mg ×1; neighbours 6 O at 2.03–2.21 Å
Mg ×1; neighbours 5 O at 2.03–2.16 Å
Mg ×1; neighbours 6 O at 2.03–2.19 Å
Mg ×1; neighbours 5 O at 2.02–2.16 Å
Nb ×1; neighbours 5 O at 1.83–2.24 Å
Sn ×1; neighbours 2 O at 2.22–2.88 Å
O ×1; neighbours 5 Mg at 2.01–2.06 Å
O ×1; neighbours 5 Mg at 2.02–2.20 Å, 1 Sn at 2.88 Å
O ×1; neighbours 5 Mg at 2.03–2.45 Å, 1 Nb at 2.15 Å
O ×1; neighbours 5 Mg at 2.03–2.05 Å
O ×1; neighbours 2 Nb at 1.83–2.24 Å, 1 Mg at 2.21 Å
O ×1; neighbours 6 Mg at 2.03–2.16 Å
O ×1; neighbours 2 Nb at 2.07 Å, 1 Mg at 2.14 Å, 1 Sn at 2.22 Å
O ×1; neighbours 6 Mg at 2.03–2.19 Å
Volume 192.6 Å³ per formula unit, formation energy -2.632 eV/atom